Relaxed crystal structure (calculated, from a machine-learned potential, ±0.07 eV/atom)

### U3Ga5
Space group Cmcm (No. 63), 32 atoms in the conventional cell
Cell: a = 9.292 Å, b = 7.649 Å, c = 9.273 Å
U ×4 at 0.5000 0.6202 0.7500
U ×8 at 0.7838 0.5000 0.5000
Ga ×4 at 0.5000 0.0086 0.7500
Ga ×8 at 0.5000 0.2889 0.5553
Ga ×8 at 0.2925 0.2739 0.7500
Volume 164.8 Å³ per formula unit, formation energy -0.363 eV/atom

---

Relaxed crystal structures

### UGa
Space group P-6m2 (No. 187), 2 atoms in the conventional cell
Cell: a = 2.933 Å, c = 5.206 Å
U ×1 at 0.3333 0.6667 0.0000; neighbours 6 U at 2.93 Å, 6 Ga at 3.11 Å
Ga ×1 at 0.6667 0.3333 0.5000; neighbours 6 Ga at 2.93 Å, 6 U at 3.11 Å
Volume 38.8 Å³ per formula unit, formation energy -0.236 eV/atom

### V6Ga7
Space group Cm (No. 8), 52 atoms in the conventional cell
Cell: a = 9.201 Å, b = 12.844 Å, c = 7.851 Å, β = 124.50 °
V ×2 at 0.0085 0.0000 0.3486; neighbours 5 V at 2.59–3.57 Å, 8 Ga at 2.63–2.78 Å
V ×4 at 0.1737 0.8284 0.0092; neighbours 7 Ga at 2.59–2.76 Å, 6 V at 2.63–3.53 Å
V ×2 at 0.6562 0.0000 0.6568; neighbours 6 Ga at 2.55–2.67 Å, 7 V at 2.68–3.54 Å
V ×2 at 0.9986 0.0000 0.7971; neighbours 10 V at 2.58–3.57 Å, 3 Ga at 2.65–2.71 Å
V ×4 at 0.4025 0.6073 0.0107; neighbours 9 V at 2.63–3.53 Å, 4 Ga at 2.64–2.72 Å
V ×2 at 0.2138 0.0000 0.2210; neighbours 8 V at 2.59–3.54 Å, 5 Ga at 2.66–2.71 Å
V ×4 at 0.8237 0.1717 0.6472; neighbours 4 V at 2.59–2.84 Å, 9 Ga at 2.63–3.12 Å
V ×2 at 0.3352 0.0000 0.9739; neighbours 5 V at 2.58–2.78 Å, 8 Ga at 2.62–3.25 Å
V ×2 at 0.6478 0.0000 0.9958; neighbours 8 Ga at 2.59–2.95 Å, 5 V at 2.66–2.88 Å
Ga ×4 at 0.1822 0.1810 0.3654; neighbours 5 V at 2.63–2.78 Å, 6 Ga at 2.65–3.00 Å
Ga ×4 at 0.6207 0.3651 0.6525; neighbours 6 V at 2.60–3.12 Å, 5 Ga at 2.64–2.84 Å
Ga ×2 at 0.7354 0.0000 0.3893; neighbours 7 V at 2.58–3.25 Å, 4 Ga at 2.67 Å
Ga ×4 at 0.8187 0.1695 0.2651; neighbours 5 V at 2.63–2.97 Å, 6 Ga at 2.65–2.97 Å
Ga ×4 at 0.4509 0.8134 0.9755; neighbours 6 V at 2.62–2.95 Å, 4 Ga at 2.69–2.82 Å
Ga ×4 at 0.5698 0.1740 0.7323; neighbours 6 V at 2.55–2.85 Å, 4 Ga at 2.64–2.81 Å
Ga ×4 at 0.4828 0.1271 0.3351; neighbours 5 V at 2.59–2.86 Å, 6 Ga at 2.67–3.00 Å
Ga ×2 at 0.3545 0.0000 0.6313; neighbours 5 V at 2.59–2.79 Å, 6 Ga at 2.79–2.92 Å
Volume 191.2 Å³ per formula unit, formation energy -0.218 eV/atom

### VGa
Space group P-6m2 (No. 187), 2 atoms in the conventional cell
Cell: a = 2.787 Å, c = 4.307 Å
V ×1 at 0.6667 0.3333 0.5000; neighbours 6 Ga at 2.69 Å, 6 V at 2.79 Å
Ga ×1 at 0.0000 0.0000 0.0000; neighbours 6 V at 2.69 Å, 6 Ga at 2.79 Å
Volume 29.0 Å³ per formula unit, formation energy -0.192 eV/atom

### V6Ga5
Space group P6_3/mmc (No. 194), 22 atoms in the conventional cell
Cell: a = 8.453 Å, c = 5.140 Å
V ×6 at 0.6889 0.8445 0.2500; neighbours 7 Ga at 2.60–2.70 Å, 8 V at 2.83–3.43 Å
V ×6 at 0.5000 0.0000 0.0000; neighbours 6 Ga at 2.56–2.76 Å, 6 V at 2.57–2.83 Å
Ga ×2 at 0.0000 0.0000 0.0000; neighbours 2 Ga at 2.57 Å, 6 V at 2.61 Å
Ga ×6 at 0.7958 0.2042 0.2500; neighbours 8 V at 2.56–2.70 Å
Ga ×2 at 0.6667 0.3333 0.7500; neighbours 9 V at 2.60–2.76 Å
Volume 159.0 Å³ per formula unit, formation energy -0.258 eV/atom

### V3Ga
Space group Cmmm (No. 65), 8 atoms in the conventional cell
Cell: a = 3.217 Å, b = 4.096 Å, c = 8.428 Å
V ×4 at 0.0000 0.0000 0.2504; neighbours 10 V at 2.60–3.22 Å, 4 Ga at 2.65–2.94 Å
V ×2 at 0.0000 0.5000 0.0000; neighbours 14 V at 2.60–3.22 Å
Ga ×2 at 0.5000 0.0000 0.5000; neighbours 4 Ga at 2.60 Å, 8 V at 2.65–2.94 Å
Volume 55.5 Å³ per formula unit, formation energy -0.117 eV/atom

### V5Ga3
Space group P6_3/mcm (No. 193), 16 atoms in the conventional cell
Cell: a = 7.336 Å, c = 4.923 Å
V ×4 at 0.6667 0.3333 0.0000; neighbours 8 V at 2.46–3.11 Å, 6 Ga at 2.56 Å
V ×6 at 0.7616 0.7616 0.7500; neighbours 5 Ga at 2.54–2.72 Å, 10 V at 3.02–3.11 Å
Ga ×6 at 0.3975 0.3975 0.7500; neighbours 9 V at 2.54–2.72 Å, 2 Ga at 2.88 Å
Volume 114.7 Å³ per formula unit, formation energy -0.185 eV/atom